## Mixtures of solids and their lowest-energy products at 0 K (computed, from a machine-learned potential)

4 Hg2I2 + 3 TaI5 ⟶ 8 HgI2 + Ta3I7
Formation energies (kJ/mol): Hg2I2 -114.9; TaI5 -293.4; HgI2 -105.0; Ta3I7 -538.9.
ΔE = 8×(-105.0) + 1×(-538.9) − 4×(-114.9) − 3×(-293.4) ≈ -39 ± 20 kJ/mol

EuTe + Al2Te3: no products of lower energy found

EuS + Na2S: no products of lower energy found


3 Hg2I2 + 2 Pm ⟶ 6 Hg + 2 PmI3   -8.89 ± 0.3 eV
ThS2 + Re: no products of lower energy found
ZnTe + Sn: no products of lower energy found
2 TiI4 + 2 Hf ⟶ Ti + 2 HfI3 + TiI2   -2.62 ± 0.2 eV


## Relaxed crystal structures (±1.2 kcal/mol per atom)

K2HgAsI6
Space group Fm-3m (No. 225), 40 atoms in the conventional cell
Cell: a = 11.641 Å
K ×8 at 0.2500 0.2500 0.7500; neighbours 12 I at 4.12 Å
Hg ×4 at 0.0000 0.0000 0.5000; neighbours 6 I at 2.98 Å
As ×4 at 0.0000 0.0000 0.0000; neighbours 6 I at 2.84 Å
I ×24 at 0.2437 0.0000 0.0000; neighbours 1 As at 2.84 Å, 1 Hg at 2.98 Å, 4 K at 4.12 Å
Volume 394.4 Å³ per formula unit, formation energy -164 kcal/mol
Same arrangement of atoms: Cs2CuAlCl6, Ca2YNbO6, Ba2NdPuO6, Rb2LiEuCl6

K2ZrF6
Space group Cmcm (No. 63), 36 atoms in the conventional cell
Cell: a = 6.536 Å, b = 11.371 Å, c = 6.834 Å
K ×8 at 0.5000 0.3445 0.9998; neighbours 11 F at 2.68–3.34 Å
Zr ×4 at 0.0000 0.4483 0.7500; neighbours 8 F at 2.03–2.21 Å
F ×8 at 0.5000 0.1003 0.5476; neighbours 2 Zr at 2.11–2.21 Å, 3 K at 2.80–3.34 Å
F ×8 at 0.6906 0.1993 0.2500; neighbours 1 Zr at 2.09 Å, 4 K at 2.68 Å
F ×8 at 0.7072 0.4911 0.2500; neighbours 1 Zr at 2.03 Å, 4 K at 2.74–2.87 Å
Volume 127.0 Å³ per formula unit, formation energy -759 kcal/mol

NaVCPO7
Space group P2_1/m (No. 11), 22 atoms in the conventional cell
Cell: a = 5.110 Å, b = 6.297 Å, c = 8.832 Å, β = 90.31 °
Na ×2 at 0.9123 0.2500 0.1082; neighbours 5 O at 2.31–2.91 Å
V ×2 at 0.7722 0.7500 0.3381; neighbours 6 O at 1.80–1.99 Å, 1 C at 2.40 Å
P ×2 at 0.7252 0.2500 0.4291; neighbours 4 O at 1.52–1.55 Å
C ×2 at 0.6110 0.7500 0.0828; neighbours 3 O at 1.22–1.33 Å, 1 V at 2.40 Å
O ×2 at 0.4710 0.2500 0.0475; neighbours 1 C at 1.22 Å, 2 Na at 2.31–2.91 Å
O ×2 at 0.8631 0.7500 0.1193; neighbours 1 C at 1.33 Å, 1 V at 1.99 Å, 1 Na at 2.32 Å
O ×2 at 0.4694 0.7500 0.2063; neighbours 1 C at 1.31 Å, 1 V at 1.93 Å
O ×2 at 0.0834 0.7500 0.4342; neighbours 1 P at 1.55 Å, 1 V at 1.80 Å
O ×2 at 0.4491 0.2500 0.4911; neighbours 1 P at 1.52 Å, 1 V at 1.89 Å
O ×4 at 0.7812 0.0588 0.3290; neighbours 1 P at 1.52 Å, 1 V at 1.95 Å, 1 Na at 2.39 Å
Volume 142.1 Å³ per formula unit, formation energy -554 kcal/mol

NaBa2Sn6As6
Space group C2/m (No. 12), 30 atoms in the conventional cell
Cell: a = 7.176 Å, b = 12.424 Å, c = 9.539 Å, β = 104.55 °
Ba ×4 at 0.5000 0.1666 0.5000; neighbours 6 As at 3.23 Å, 3 Ba at 4.14 Å, 3 Na at 4.14 Å, 6 Sn at 4.21 Å
Na ×2 at 0.0000 0.0000 0.5000; neighbours 6 As at 3.16 Å, 6 Ba at 4.14 Å
Sn ×8 at 0.7056 0.8309 0.1239; neighbours 3 As at 2.73–2.77 Å, 3 Sn at 3.29–3.31 Å, 2 Ba at 4.21 Å
Sn ×4 at 0.2124 0.0000 0.1221; neighbours 3 As at 2.74–2.77 Å, 3 Sn at 3.31–3.34 Å, 2 Ba at 4.22 Å
As ×4 at 0.4017 0.0000 0.7307; neighbours 3 Sn at 2.73–2.77 Å, 1 Na at 3.16 Å, 2 Ba at 3.23 Å
As ×8 at 0.4144 0.6622 0.7309; neighbours 3 Sn at 2.73–2.77 Å, 1 Na at 3.16 Å, 2 Ba at 3.23 Å
Volume 411.6 Å³ per formula unit, formation energy -186 kcal/mol